Crystal structures (calculated, from a machine-learned potential, ±1.2 kcal/mol per atom)

### Tl3H
Space group Imm2 (No. 44), 8 atoms in the conventional cell
Cell: a = 3.315 Å, b = 10.653 Å, c = 5.116 Å
Tl ×4 at 0.0000 0.8127 0.5928; neighbours 1 H at 2.08 Å
Tl ×2 at 0.5000 0.0000 0.1136; neighbours 2 H at 2.65 Å
H ×2 at 0.0000 0.0000 0.7107; neighbours 4 Tl at 2.08–2.65 Å
Volume 90.3 Å³ per formula unit, formation energy 24 kcal/mol

### TmH3
Space group P-3c1 (No. 165), 24 atoms in the conventional cell
Cell: a = 6.149 Å, c = 6.408 Å
Tm ×6 at 0.6629 0.0000 0.2500; neighbours 11 H at 2.07–2.44 Å
H ×12 at 0.3215 0.9697 0.4093; neighbours 4 Tm at 2.19–2.44 Å
H ×2 at 0.0000 0.0000 0.2500; neighbours 3 Tm at 2.07 Å
H ×4 at 0.6667 0.3333 0.3128; neighbours 3 Tm at 2.08 Å
Volume 35.0 Å³ per formula unit, formation energy −62 kcal/mol
Same arrangement of atoms: ErH3, DyH3, YF3, YH3

### VH
Space group Fm-3m (No. 225), 8 atoms in the conventional cell
Cell: a = 3.944 Å
V ×4 at 0.0000 0.0000 0.0000; neighbours 6 H at 1.97 Å, 12 V at 2.79 Å
H ×4 at 0.0000 0.0000 0.5000; neighbours 6 V at 1.97 Å
Volume 15.3 Å³ per formula unit, formation energy −7 kcal/mol
Same arrangement of atoms: DyAs, DySb, GdSb, LuP

### VH
Space group I-4m2 (No. 119), 4 atoms in the conventional cell
Cell: a = 3.172 Å, c = 3.174 Å
V ×2 at 0.5000 0.5000 0.0000; neighbours 4 H at 1.77 Å, 8 V at 2.75 Å
H ×2 at 0.5000 0.0000 0.7500; neighbours 4 V at 1.77 Å
Volume 16.0 Å³ per formula unit, formation energy −9 kcal/mol